# Relaxed crystal structures (computed, ±1.2 kcal/mol per atom)

AgZn3
Space group P-6m2 (No. 187), 4 atoms in the conventional cell
Cell: a = 2.837 Å, c = 8.682 Å
Zn ×1 at 0.3333 0.6667 0.0000; neighbours 12 Zn at 2.70–2.84 Å
Zn ×2 at 0.0000 0.0000 0.7530; neighbours 9 Zn at 2.70–2.84 Å, 3 Ag at 2.74 Å
Ag ×1 at 0.3333 0.6667 0.5000; neighbours 6 Zn at 2.74 Å, 6 Ag at 2.84 Å
Volume 60.5 Å³ per formula unit, formation energy −4 kcal/mol

Ag3Zn
Space group P6_3/mmc (No. 194), 8 atoms in the conventional cell
Cell: a = 5.669 Å, c = 4.637 Å
Zn ×2 at 0.3333 0.6667 0.7500; neighbours 12 Ag at 2.83 Å
Ag ×6 at 0.1682 0.3364 0.2500; neighbours 8 Ag at 2.81–2.86 Å, 4 Zn at 2.83 Å
Volume 64.5 Å³ per formula unit, formation energy −4 kcal/mol

Cu2Y2O5
Space group Pnma (No. 62), 36 atoms in the conventional cell
Cell: a = 6.183 Å, b = 11.182 Å, c = 7.114 Å
Y ×8 at 0.2467 0.9768 0.8806; neighbours 7 O at 2.25–2.54 Å
Cu ×4 at 0.9296 0.7500 0.8483; neighbours 4 O at 1.85–2.01 Å
Cu ×4 at 0.4107 0.7500 0.1166; neighbours 3 O at 1.83–1.92 Å
O ×4 at 0.2497 0.7500 0.8864; neighbours 3 Cu at 1.92–2.01 Å, 2 Y at 2.54 Å
O ×8 at 0.8994 0.9125 0.8883; neighbours 1 Cu at 1.85 Å, 3 Y at 2.25–2.27 Å
O ×8 at 0.4345 0.9124 0.1441; neighbours 1 Cu at 1.83 Å, 3 Y at 2.32–2.37 Å
Volume 123.0 Å³ per formula unit, formation energy −526 kcal/mol

Fe2Si2SbO9
Space group P1 (No. 1), 14 atoms in the conventional cell
Cell: a = 5.122 Å, b = 5.159 Å, c = 7.752 Å, α = 95.31 °, β = 96.17 °, γ = 119.15 °
Fe ×1 at 0.6508 0.3322 0.9931; neighbours 6 O at 1.70–2.03 Å
Fe ×1 at 0.3319 0.6662 0.0057; neighbours 6 O at 1.98–2.02 Å
Si ×1 at 0.8701 0.5285 0.6339; neighbours 4 O at 1.60 Å
Si ×1 at 0.5291 0.8739 0.6363; neighbours 4 O at 1.60 Å
Sb ×1 at 0.0739 0.0785 0.2607; neighbours 3 O at 1.99 Å
O ×1 at 0.0177 0.3655 0.1260; neighbours 2 Fe at 1.96–2.01 Å, 1 Sb at 2.00 Å
O ×1 at 0.3732 0.0393 0.1327; neighbours 2 Fe at 1.98–2.00 Å, 1 Sb at 1.99 Å
O ×1 at 0.7053 0.6999 0.1385; neighbours 1 Sb at 1.99 Å, 2 Fe at 1.99 Å
O ×1 at 0.9517 0.5652 0.8443; neighbours 1 Si at 1.61 Å, 2 Fe at 2.00 Å
O ×1 at 0.5731 0.9473 0.8468; neighbours 1 Si at 1.61 Å, 2 Fe at 2.02 Å
O ×1 at 0.3633 0.3360 0.8642; neighbours 2 Fe at 1.70–2.02 Å
O ×1 at 0.1747 0.6626 0.5486; neighbours 2 Si at 1.61 Å
O ×1 at 0.6595 0.1765 0.5492; neighbours 2 Si at 1.62 Å
O ×1 at 0.6966 0.6994 0.5696; neighbours 2 Si at 1.60 Å
Volume 175.4 Å³ per formula unit, formation energy −702 kcal/mol

Ti2WZn
Space group P4/mmm (No. 123), 4 atoms in the conventional cell
Cell: a = 4.361 Å, c = 3.276 Å
Ti ×2 at 0.0000 0.5000 0.5000; neighbours 4 Zn at 2.73 Å, 4 W at 2.73 Å, 6 Ti at 3.08–3.28 Å
Zn ×1 at 0.5000 0.5000 0.0000; neighbours 8 Ti at 2.73 Å, 4 W at 3.08 Å
W ×1 at 0.0000 0.0000 0.0000; neighbours 8 Ti at 2.73 Å, 4 Zn at 3.08 Å, 2 W at 3.28 Å
Volume 62.3 Å³ per formula unit, formation energy −2 kcal/mol

NaCo2H3Se2O10
Space group P-1 (No. 2), 36 atoms in the conventional cell
Cell: a = 5.459 Å, b = 7.603 Å, c = 9.821 Å, α = 107.20 °, β = 96.42 °, γ = 96.00 °
Na ×1 at 0.5000 0.5000 0.0000; neighbours 8 O at 2.42–2.95 Å
Na ×1 at 0.0000 0.0000 0.5000; neighbours 8 O at 2.40–2.97 Å
Co ×2 at 0.2572 0.2467 0.2490; neighbours 6 O at 1.99–2.14 Å
Co ×1 at 0.5000 0.0000 0.0000; neighbours 6 O at 2.00–2.16 Å
Co ×1 at 0.0000 0.5000 0.5000; neighbours 6 O at 2.06–2.13 Å
H ×2 at 0.0760 0.5403 0.7725; neighbours 1 O at 0.98 Å
H ×2 at 0.5865 0.0454 0.2652; neighbours 1 O at 0.97 Å
H ×2 at 0.7769 0.2696 0.2491; neighbours 1 O at 1.06 Å
Se ×2 at 0.0155 0.8075 0.1047; neighbours 4 O at 1.61–1.66 Å
Se ×2 at 0.5144 0.3088 0.6020; neighbours 4 O at 1.61–1.67 Å
O ×2 at 0.8004 0.8355 0.9819; neighbours 1 Se at 1.66 Å, 2 Co at 2.14 Å, 1 Na at 2.95 Å
O ×2 at 0.2984 0.3395 0.4800; neighbours 1 Se at 1.67 Å, 2 Co at 2.13–2.14 Å, 1 Na at 2.97 Å
O ×2 at 0.0611 0.6304 0.7193; neighbours 2 H at 0.98–1.06 Å, 2 Co at 2.06 Å
O ×2 at 0.5643 0.1327 0.2116; neighbours 1 H at 0.97 Å, 2 Co at 1.99 Å
O ×2 at 0.9045 0.6261 0.1433; neighbours 1 Se at 1.61 Å, 1 Na at 2.42 Å
O ×2 at 0.4068 0.1248 0.6372; neighbours 1 Se at 1.61 Å, 1 Na at 2.40 Å
O ×2 at 0.2737 0.7781 0.0353; neighbours 1 Se at 1.64 Å, 1 Co at 2.12 Å, 1 Na at 2.52 Å
O ×2 at 0.7736 0.2834 0.5318; neighbours 1 Se at 1.65 Å, 1 Co at 2.07 Å, 1 Na at 2.55 Å
O ×2 at 0.5613 0.4935 0.7456; neighbours 1 Se at 1.64 Å, 1 Co at 2.10 Å, 1 Na at 2.54 Å
O ×2 at 0.0611 0.9941 0.2470; neighbours 1 Se at 1.64 Å, 1 Co at 2.09 Å, 1 Na at 2.53 Å
Volume 191.4 Å³ per formula unit, formation energy −505 kcal/mol

NdGa3B4O12
Space group R32 (No. 155), 60 atoms in the conventional cell
Cell: a = 9.467 Å, c = 7.468 Å
Nd ×3 at 0.0000 0.0000 0.0000; neighbours 12 O at 2.38–3.12 Å
Ga ×9 at 0.7809 0.6667 0.6667; neighbours 6 O at 1.92–2.01 Å
B ×9 at 0.5556 0.0000 0.5000; neighbours 3 O at 1.36–1.38 Å
B ×3 at 0.0000 0.0000 0.5000; neighbours 3 O at 1.38 Å
O ×18 at 0.1463 0.6955 0.4797; neighbours 1 B at 1.36 Å, 1 Ga at 1.92 Å, 1 Nd at 2.38 Å
O ×9 at 0.0000 0.4097 0.5000; neighbours 1 B at 1.38 Å, 2 Ga at 2.01 Å, 2 Nd at 3.12 Å
O ×9 at 0.1460 0.0000 0.5000; neighbours 1 B at 1.38 Å, 2 Ga at 1.99 Å
Volume 193.2 Å³ per formula unit, formation energy −1260 kcal/mol

FeSbCl8O8
Space group P1 (No. 1), 18 atoms in the conventional cell
Cell: a = 6.919 Å, b = 7.253 Å, c = 8.932 Å, α = 96.06 °, β = 99.09 °, γ = 111.26 °
Fe ×1 at 0.1154 0.1240 0.1400; neighbours 4 Cl at 2.16–2.50 Å, 2 O at 2.29–2.37 Å
Sb ×1 at 0.4832 0.5058 0.4906; neighbours 6 Cl at 2.31–2.49 Å
Cl ×1 at 0.7793 0.0387 0.0570; neighbours 1 Fe at 2.16 Å
Cl ×1 at 0.2079 0.9502 0.9742; neighbours 1 Fe at 2.16 Å
Cl ×1 at 0.8419 0.6063 0.5920; neighbours 1 Sb at 2.31 Å
Cl ×1 at 0.1060 0.3672 0.3498; neighbours 1 Fe at 2.46 Å, 1 Sb at 2.49 Å
Cl ×1 at 0.5481 0.7327 0.3192; neighbours 1 Sb at 2.34 Å
Cl ×1 at 0.3906 0.2452 0.6312; neighbours 1 Sb at 2.33 Å
Cl ×1 at 0.4122 0.7190 0.6661; neighbours 1 Sb at 2.32 Å
Cl ×1 at 0.4929 0.2575 0.2826; neighbours 1 Sb at 2.47 Å, 1 Fe at 2.50 Å
O ×1 at 0.8330 0.5446 0.0793; neighbours 1 O at 1.21 Å
O ×1 at 0.2021 0.4078 0.0163; neighbours 1 O at 1.20 Å, 1 Fe at 2.37 Å
O ×1 at 0.9013 0.1886 0.7266; neighbours 1 O at 1.21 Å
O ×1 at 0.0435 0.9101 0.3134; neighbours 1 O at 1.20 Å, 1 Fe at 2.29 Å
O ×1 at 0.8385 0.1119 0.5923; neighbours 1 O at 1.21 Å
O ×1 at 0.7895 0.4890 0.9416; neighbours 1 O at 1.21 Å
O ×1 at 0.1584 0.8318 0.3670; neighbours 1 O at 1.20 Å
O ×1 at 0.3561 0.4694 0.9609; neighbours 1 O at 1.20 Å
Volume 406.1 Å³ per formula unit, formation energy −193 kcal/mol